Relaxed crystal structure (calculated, from a machine-learned potential, ±0.07 eV/atom)

### Np2Pd2In
Space group P4/mbm (No. 127), 10 atoms in the conventional cell
Cell: a = 7.590 Å, c = 3.837 Å
Np ×4; neighbours 6 Pd at 2.86–3.01 Å, 4 In at 3.40 Å, 7 Np at 3.72–3.97 Å
In ×2; neighbours 4 Pd at 2.98 Å, 8 Np at 3.40 Å
Pd ×4; neighbours 1 Pd at 2.78 Å, 6 Np at 2.86–3.01 Å, 2 In at 2.98 Å
Volume 110.5 Å³ per formula unit, formation energy -0.527 eV/atom
Same arrangement of atoms: Tm2Ni2Sn, MgY2Ni2, MgEr2Ni2, Pu2Pd2Sn


Relaxed crystal structures (±0.03 eV per atom)

KBiO3
Space group C2/m (No. 12), 60 atoms in the conventional cell
Cell: a = 13.806 Å, b = 10.025 Å, c = 9.904 Å, β = 133.87 °
K ×4 at 0.2500 0.7500 0.5000
K ×8 at 0.1507 0.8347 0.8068
Bi ×4 at 0.0000 0.3409 0.0000
Bi ×4 at 0.9985 0.5000 0.6588
Bi ×4 at 0.1594 0.0000 0.1607
O ×8 at 0.8377 0.2118 0.8447
O ×4 at 0.4953 0.5000 0.1362
O ×4 at 0.5000 0.8606 0.5000
O ×8 at 0.9980 0.3373 0.7853
O ×4 at 0.2147 0.5000 0.5518
O ×4 at 0.2107 0.5000 0.8768
O ×4 at 0.3603 0.0000 0.8688
Volume 82.3 Å³ per formula unit, formation energy -6.25 eV per formula unit

NdBr3O18
Space group P2_1 (No. 4), 44 atoms in the conventional cell
Cell: a = 8.223 Å, b = 10.250 Å, c = 8.987 Å, β = 109.61 °
Nd ×2 at 0.8408 0.7061 0.1626
Br ×2 at 0.1776 0.8495 0.3960
Br ×2 at 0.5778 0.6247 0.3383
Br ×2 at 0.6881 0.7347 0.7837
O ×2 at 0.6171 0.0089 0.0942
O ×2 at 0.8820 0.0605 0.0908
O ×2 at 0.7889 0.1382 0.2814
O ×2 at 0.7635 0.4801 0.0084
O ×2 at 0.0788 0.5013 0.2809
O ×2 at 0.1693 0.4737 0.4129
O ×2 at 0.9364 0.0838 0.2574
O ×2 at 0.6741 0.0302 0.2595
O ×2 at 0.7652 0.9542 0.0687
O ×2 at 0.8894 0.7501 0.9111
O ×2 at 0.0090 0.7794 0.4308
O ×2 at 0.5912 0.7571 0.2333
O ×2 at 0.5906 0.7133 0.9179
O ×2 at 0.7517 0.5455 0.3210
O ×2 at 0.1163 0.8103 0.2039
O ×2 at 0.3477 0.7629 0.4843
O ×2 at 0.4133 0.5403 0.2362
O ×2 at 0.6830 0.5949 0.6978
Volume 356.8 Å³ per formula unit, formation energy -0.99 eV per formula unit